# CsRbMg14 polymorphs (calculated, from a machine-learned potential, ±10 kJ/mol)

1) Amm2, 433.9 Å³ per formula unit, relative energy 0.0 kJ/mol; a = 11.185 Å, b = 6.597 Å, c = 11.762 Å
   Cs: 2 Rb at 3.30 Å, 12 Mg at 3.37–4.17 Å
   Rb: 2 Cs at 3.30 Å, 12 Mg at 3.37–4.14 Å
   Mg: 6 to 11 Mg at 3.06–3.45 Å, 0 to 2 Rb at 3.37–4.14 Å, 0 to 2 Cs at 3.37–4.17 Å

2) P-6m2, 450.7 Å³ per formula unit, relative energy 95.0 kJ/mol; a = 6.981 Å, c = 10.677 Å
   Cs: 12 Mg at 3.49–3.51 Å, 2 Rb at 5.34 Å
   Rb: 12 Mg at 3.46–3.49 Å, 2 Cs at 5.34 Å
   Mg: 8 to 12 Mg at 3.10–3.50 Å, 0 to 2 Rb at 3.46–3.49 Å, 0 to 2 Cs at 3.49–3.51 Å

* * *

# Cs2RbAlE6 (Fm-3m), E = F, Cl and Br (±0.7 kcal/mol per atom)

compound,a (Å),E–Al distance (Å),formation energy (kcal/mol)
Cs2RbAlF6,8.961,1.81,-801
Cs2RbAlCl6,10.693,2.31,-501
Cs2RbAlBr6,11.278,2.48,-409